## Relaxed crystal structures (calculated, ±0.05 eV per atom)

### Li2Ni2TiO6
Space group C2/m (No. 12), 66 atoms in the conventional cell
Cell: a = 12.763 Å, b = 8.610 Å, c = 5.813 Å, β = 103.93 °
Li ×8 at 0.3241 0.3310 0.6649; neighbours 6 O at 2.06–2.20 Å
Li ×4 at 0.0000 0.3203 0.0000; neighbours 6 O at 2.06–2.21 Å
Ti ×4 at 0.0000 0.3298 0.5000; neighbours 6 O at 1.91–1.99 Å, 1 Ti at 2.84 Å
Ti ×2 at 0.5000 0.5000 0.5000; neighbours 6 O at 1.94–1.97 Å, 2 Ti at 2.84 Å
Ni ×8 at 0.3303 0.3367 0.1631; neighbours 6 O at 1.84–2.19 Å
Ni ×4 at 0.8363 0.5000 0.1581; neighbours 6 O at 1.84–2.04 Å
O ×4 at 0.9889 0.5000 0.2636; neighbours 1 Ni at 1.90 Å, 2 Ti at 1.99 Å, 2 Li at 2.21 Å
O ×8 at 0.8341 0.6817 0.9464; neighbours 3 Ni at 1.84–2.05 Å, 2 Li at 2.06 Å
O ×8 at 0.8414 0.6770 0.3931; neighbours 2 Ni at 1.90–2.04 Å, 1 Ti at 1.97 Å, 2 Li at 2.06–2.11 Å
O ×4 at 0.6881 0.5000 0.0674; neighbours 3 Ni at 1.84–1.92 Å, 2 Li at 2.16 Å
O ×4 at 0.6584 0.5000 0.6079; neighbours 2 Ni at 1.92 Å, 1 Ti at 1.97 Å, 2 Li at 2.20 Å
O ×8 at 0.0065 0.1676 0.2801; neighbours 2 Ti at 1.91–1.94 Å, 2 Li at 2.08–2.11 Å, 1 Ni at 2.19 Å
Volume 103.3 Å³ per formula unit, formation energy -21.80 eV per formula unit

---

### Sr2SnH18Se4O12
Space group P-1 (No. 2), 37 atoms in the conventional cell
Cell: a = 5.914 Å, b = 8.394 Å, c = 9.402 Å, α = 97.33 °, β = 104.67 °, γ = 110.24 °
Sr ×2 at 0.6625 0.7945 0.0367; neighbours 9 O at 2.56–2.72 Å
Sn ×1 at 0.0000 0.5000 0.0000; neighbours 6 O at 2.04 Å
H ×2 at 0.7955 0.5212 0.2144; neighbours 1 O at 0.97 Å
H ×2 at 0.3135 0.7312 0.2467; neighbours 1 O at 0.97 Å
H ×2 at 0.7852 0.5926 0.7689; neighbours 1 O at 0.97 Å
H ×2 at 0.2226 0.9039 0.1381; neighbours 1 O at 0.99 Å
H ×2 at 0.2356 0.0660 0.2426; neighbours 1 O at 0.97 Å
H ×2 at 0.1386 0.8010 0.8536; neighbours 1 O at 0.99 Å
H ×2 at 0.3088 0.8681 0.7533; neighbours 1 O at 0.97 Å
H ×2 at 0.0062 0.8537 0.3895; neighbours 1 O at 0.97 Å
H ×2 at 0.7428 0.8411 0.3955; neighbours 1 O at 0.97 Å
Se ×2 at 0.7899 0.4940 0.4855; neighbours 2 Se at 2.34–2.40 Å
Se ×2 at 0.5976 0.1981 0.4839; neighbours 1 Se at 2.34 Å
O ×2 at 0.7428 0.5117 0.1065; neighbours 1 H at 0.97 Å, 1 Sn at 2.04 Å, 2 Sr at 2.70 Å
O ×2 at 0.2863 0.7254 0.1393; neighbours 1 H at 0.97 Å, 1 Sn at 2.05 Å, 1 Sr at 2.56 Å
O ×2 at 0.8748 0.6537 0.8738; neighbours 1 H at 0.97 Å, 1 Sn at 2.06 Å, 1 Sr at 2.62 Å
O ×2 at 0.1593 0.9986 0.1384; neighbours 2 H at 0.97–0.99 Å, 2 Sr at 2.68 Å
O ×2 at 0.3076 0.8830 0.8573; neighbours 2 H at 0.97 Å, 2 Sr at 2.69–2.72 Å
O ×2 at 0.8522 0.8638 0.3327; neighbours 2 H at 0.97 Å, 1 Sr at 2.63 Å
Volume 411.6 Å³ per formula unit, formation energy -48.81 eV per formula unit